Crystal structure (calculated, ±3 kJ/mol per atom)

Mn6O7F5
Space group P1 (No. 1), 36 atoms in the conventional cell
Cell: a = 4.491 Å, b = 5.544 Å, c = 14.907 Å, α = 89.65 °, β = 88.74 °, γ = 88.50 °
Mn ×1 at 0.0217 0.1691 0.4121; neighbours 4 O at 1.88–2.13 Å, 2 F at 2.02–2.30 Å
Mn ×1 at 0.9880 0.8479 0.2415; neighbours 3 O at 1.91–1.98 Å, 3 F at 1.99–2.10 Å
Mn ×1 at 0.0109 0.1567 0.0746; neighbours 3 O at 1.89–1.93 Å, 3 F at 1.93–2.13 Å
Mn ×1 at 0.0228 0.1548 0.7474; neighbours 4 O at 1.84–2.10 Å, 2 F at 2.00–2.25 Å
Mn ×1 at 0.0401 0.8471 0.5830; neighbours 3 O at 1.83–2.02 Å, 3 F at 1.89–2.19 Å
Mn ×1 at 0.0552 0.8469 0.9096; neighbours 3 O at 1.82–2.05 Å, 3 F at 1.91–2.11 Å
Mn ×1 at 0.4908 0.3503 0.5895; neighbours 4 O at 1.87–2.02 Å, 2 F at 1.94–2.19 Å, 1 Mn at 2.82 Å
Mn ×1 at 0.4927 0.3621 0.9256; neighbours 4 O at 1.80–1.89 Å, 2 F at 2.04 Å
Mn ×1 at 0.4984 0.3487 0.2574; neighbours 3 O at 1.87–1.99 Å, 3 F at 1.95–2.05 Å
Mn ×1 at 0.5048 0.6524 0.0867; neighbours 4 O at 1.90–1.98 Å, 2 F at 2.11 Å
Mn ×1 at 0.4835 0.6462 0.4217; neighbours 3 O at 1.85–1.97 Å, 3 F at 1.97–2.10 Å
Mn ×1 at 0.4910 0.6156 0.7503; neighbours 4 O at 1.78–1.95 Å, 2 F at 1.97 Å, 1 Mn at 2.82 Å
O ×1 at 0.2058 0.1089 0.3000; neighbours 3 Mn at 1.88–1.99 Å
O ×1 at 0.2188 0.0952 0.6399; neighbours 3 Mn at 1.83–2.02 Å
O ×1 at 0.2543 0.1306 0.9694; neighbours 3 Mn at 1.80–2.05 Å
O ×1 at 0.2116 0.8867 0.1320; neighbours 3 Mn at 1.91–1.94 Å
O ×1 at 0.2327 0.9049 0.4705; neighbours 3 Mn at 1.90–1.94 Å
O ×1 at 0.2499 0.8791 0.8022; neighbours 3 Mn at 1.82–2.00 Å
O ×1 at 0.2757 0.4157 0.4860; neighbours 3 Mn at 1.85–2.13 Å
O ×1 at 0.2743 0.5951 0.6524; neighbours 3 Mn at 1.78–2.02 Å
O ×1 at 0.2862 0.3960 0.8168; neighbours 3 Mn at 1.82–2.10 Å
O ×1 at 0.2893 0.6119 0.9765; neighbours 3 Mn at 1.80–1.94 Å
O ×1 at 0.7319 0.3867 0.0261; neighbours 3 Mn at 1.87–1.98 Å
O ×1 at 0.7081 0.6189 0.1969; neighbours 3 Mn at 1.90–1.99 Å
O ×1 at 0.7091 0.3798 0.3631; neighbours 3 Mn at 1.87–1.97 Å
O ×1 at 0.7268 0.3687 0.6961; neighbours 3 Mn at 1.88–1.93 Å
F ×1 at 0.2507 0.3834 0.1521; neighbours 3 Mn at 1.95–2.12 Å
F ×1 at 0.2168 0.6068 0.3135; neighbours 3 Mn at 1.99–2.05 Å
F ×1 at 0.7630 0.6381 0.5326; neighbours 3 Mn at 1.89–2.19 Å
F ×1 at 0.7413 0.6127 0.8579; neighbours 3 Mn at 1.98–2.10 Å
F ×1 at 0.7382 0.1168 0.1755; neighbours 3 Mn at 1.93–2.10 Å
F ×1 at 0.7644 0.1366 0.5238; neighbours 3 Mn at 1.94–2.19 Å
F ×1 at 0.7354 0.8726 0.3543; neighbours 3 Mn at 1.97–2.30 Å
F ×1 at 0.7845 0.8771 0.0096; neighbours 3 Mn at 1.91–2.13 Å
F ×1 at 0.7764 0.1264 0.8604; neighbours 3 Mn at 2.00–2.11 Å
F ×1 at 0.7549 0.8536 0.6931; neighbours 3 Mn at 1.97–2.25 Å
Volume 185.5 Å³ per formula unit, formation energy -3841 kJ/mol

---

Crystal structures (±6 kJ/mol per atom)

U3H2O10
Space group P1 (No. 1), 15 atoms in the conventional cell
Cell: a = 5.472 Å, b = 5.829 Å, c = 7.246 Å, α = 74.64 °, β = 72.55 °, γ = 73.99 °
U ×1 at 0.9937 0.9994 0.0004
U ×1 at 0.5427 0.4431 0.7488
U ×1 at 0.4394 0.5585 0.2562
H ×1 at 0.8743 0.2292 0.4221
H ×1 at 0.9922 0.6607 0.6217
O ×1 at 0.9016 0.0717 0.7630
O ×1 at 0.0858 0.9278 0.2389
O ×1 at 0.6893 0.3028 0.4583
O ×1 at 0.3145 0.6443 0.5641
O ×1 at 0.2992 0.6858 0.9594
O ×1 at 0.6916 0.3185 0.0335
O ×1 at 0.6792 0.7616 0.1541
O ×1 at 0.3034 0.2304 0.8648
O ×1 at 0.8058 0.6463 0.6509
O ×1 at 0.2085 0.3654 0.3411
Volume 207.7 Å³ per formula unit, formation energy -3994 kJ/mol

YCr4Al8
Space group I4/mmm (No. 139), 26 atoms in the conventional cell
Cell: a = 8.913 Å, c = 5.080 Å
Y ×2 at 0.0000 0.0000 0.0000
Al ×8 at 0.6627 0.0000 0.0000
Al ×8 at 0.2225 0.0000 0.5000
Cr ×8 at 0.2500 0.2500 0.2500
Volume 201.8 Å³ per formula unit, formation energy -285 kJ/mol

Na4ZnTiSi2SO12
Space group Cc (No. 9), 84 atoms in the conventional cell
Cell: a = 15.019 Å, b = 8.994 Å, c = 8.827 Å, β = 124.07 °
Na ×4 at 0.9701 0.3895 0.2479
Na ×4 at 0.3254 0.4402 0.8911
Na ×4 at 0.1984 0.9327 0.6246
Na ×4 at 0.2541 0.2470 0.4938
Ti ×4 at 0.1045 0.2298 0.6455
Zn ×4 at 0.4004 0.2479 0.3554
Si ×4 at 0.9970 0.0475 0.2564
Si ×4 at 0.3511 0.1081 0.9629
S ×4 at 0.1450 0.5883 0.5271
O ×4 at 0.4249 0.4489 0.2951
O ×4 at 0.5321 0.1111 0.4519
O ×4 at 0.3353 0.1497 0.1200
O ×4 at 0.0760 0.0654 0.7276
O ×4 at 0.9714 0.3240 0.5195
O ×4 at 0.1677 0.3687 0.8897
O ×4 at 0.4259 0.3411 0.5899
O ×4 at 0.3421 0.0688 0.4343
O ×4 at 0.2112 0.3296 0.1990
O ×4 at 0.0881 0.1453 0.4371
O ×4 at 0.1683 0.4269 0.5622
O ×4 at 0.2611 0.1915 0.7688
Volume 246.9 Å³ per formula unit, formation energy -5014 kJ/mol

VO2
Space group I4/m (No. 87), 24 atoms in the conventional cell
Cell: a = 9.760 Å, c = 2.959 Å
V ×8 at 0.8617 0.3191 0.5000
O ×8 at 0.1634 0.5412 0.0000
O ×8 at 0.8415 0.1978 0.0000
Volume 35.2 Å³ per formula unit, formation energy -692 kJ/mol